## Crystal structures of NdHo3 (calculated, machine-learned potential, ±0.6 kcal/mol)

1) P6_3/mmc, 124.6 Å³ per formula unit, relative energy 0.0 kcal/mol; a = 7.128 Å, c = 5.662 Å
   Nd (0.333, 0.667, 0.750): 12 Ho at 3.51–3.56 Å, 6 Nd at 5.00 Å
   Ho (0.166, 0.331, 0.250): 8 Ho at 3.49–3.59 Å, 4 Nd at 3.51–3.56 Å

2) I4/mmm, 123.3 Å³ per formula unit, relative energy 1.8 kcal/mol; a = 4.982 Å, c = 9.937 Å
   Nd (0.000, 0.000, 0.000): 12 Ho at 3.52 Å, 4 Nd at 4.98 Å
   Ho (0.500, 0.000, 0.750): 4 Nd at 3.52 Å, 8 Ho at 3.52 Å
   Ho (0.000, 0.000, 0.500): 8 Ho at 3.52 Å, 4 Nd at 3.52 Å

3) Pm-3m, 123.4 Å³ per formula unit, relative energy 1.9 kcal/mol; a = 4.978 Å
   Nd (0.500, 0.500, 0.500): 12 Ho at 3.52 Å, 6 Nd at 4.98 Å
   Ho (0.000, 0.500, 0.000): 4 Nd at 3.52 Å, 8 Ho at 3.52 Å